Crystal structures (calculated, ±1.2 kcal/mol per atom)

### Fe3O5F
Space group P-1 (No. 2), 18 atoms in the conventional cell
Cell: a = 5.336 Å, b = 5.438 Å, c = 6.899 Å, α = 73.29 °, β = 72.37 °, γ = 75.30 °
Fe ×2 at 0.6648 0.6525 0.8369
Fe ×2 at 0.3027 0.3600 0.6694
Fe ×1 at 0.0000 0.0000 0.5000
Fe ×1 at 0.0000 0.0000 0.0000
O ×2 at 0.0045 0.6459 0.6690
O ×2 at 0.9110 0.8987 0.2861
O ×2 at 0.2267 0.2273 0.9715
O ×2 at 0.5621 0.5681 0.6317
O ×2 at 0.3155 0.6948 0.9930
F ×2 at 0.3782 0.9622 0.3358
Volume 89.8 Å³ per formula unit, formation energy -314 kcal/mol

### Cu9S5
Space group C2 (No. 5), 28 atoms in the conventional cell
Cell: a = 11.500 Å, b = 5.869 Å, c = 8.139 Å, β = 130.32 °
Cu ×4 at 0.3480 0.8436 0.9135
Cu ×4 at 0.7619 0.7421 0.6829
Cu ×2 at 0.5000 0.1685 0.5000
Cu ×4 at 0.3540 0.2222 0.0658
Cu ×4 at 0.9249 0.1429 0.7210
S ×4 at 0.1954 0.8626 0.5584
S ×4 at 0.3910 0.8764 0.2233
S ×2 at 0.0000 0.8964 0.0000
Volume 209.4 Å³ per formula unit, formation energy -77 kcal/mol

### LiTaWO6
Space group C2 (No. 5), 72 atoms in the conventional cell
Cell: a = 10.440 Å, b = 10.486 Å, c = 10.027 Å, β = 90.03 °
Li ×4 at 0.3406 0.7894 0.3390
Li ×4 at 0.6594 0.2057 0.8295
Ta ×4 at 0.6003 0.1480 0.3620
Ta ×4 at 0.4036 0.8593 0.8523
W ×4 at 0.8569 0.9007 0.3887
W ×4 at 0.1481 0.1075 0.8985
O ×4 at 0.5515 0.0001 0.2521
O ×4 at 0.9177 0.9985 0.2496
O ×4 at 0.7379 0.1803 0.2271
O ×4 at 0.7366 0.8169 0.2741
O ×4 at 0.4709 0.7425 0.1982
O ×4 at 0.2531 0.0177 0.5579
O ×2 at 0.5000 0.0757 0.5000
O ×4 at 0.3099 0.2756 0.5291
O ×2 at 0.5000 0.4369 0.5000
O ×4 at 0.5277 0.2550 0.6991
O ×4 at 0.7463 0.9818 0.0599
O ×4 at 0.3077 0.7227 0.9683
O ×2 at 0.5000 0.5625 0.0000
O ×2 at 0.5000 0.9204 0.0000
Volume 137.2 Å³ per formula unit, formation energy -525 kcal/mol

### Mg149S
Space group Pm (No. 6), 150 atoms in the conventional cell
Cell: a = 15.906 Å, b = 15.535 Å, c = 15.908 Å, β = 119.98 °
Mg: neighbours 10 to 12 Mg at 3.06–3.25 Å, 0 to 1 S at 2.46–2.58 Å
S: neighbours 4 Mg at 2.46–2.58 Å
Volume 3405.1 Å³ per formula unit, formation energy -29 kcal/mol

### Zr2TcZn
Space group P4/mmm (No. 123), 4 atoms in the conventional cell
Cell: a = 4.612 Å, c = 3.360 Å
Zr ×2 at 0.0000 0.5000 0.5000
Zn ×1 at 0.5000 0.5000 0.0000
Tc ×1 at 0.0000 0.0000 0.0000
Volume 71.5 Å³ per formula unit, formation energy -32 kcal/mol

### Pt3Ta2S8
Space group Pbam (No. 55), 26 atoms in the conventional cell
Cell: a = 10.302 Å, b = 14.361 Å, c = 3.428 Å
Ta ×4 at 0.2107 0.6183 0.5000
Pt ×4 at 0.8748 0.7804 0.0000
Pt ×2 at 0.5000 0.0000 0.0000
S ×4 at 0.0518 0.1201 0.5000
S ×4 at 0.2272 0.4932 0.0000
S ×4 at 0.4572 0.1579 0.0000
S ×4 at 0.7495 0.7138 0.5000
Volume 253.6 Å³ per formula unit, formation energy -241 kcal/mol

### MgMn2O5
Space group Pmmn (No. 59), 16 atoms in the conventional cell, origin choice 2
Cell: a = 3.517 Å, b = 11.296 Å, c = 4.389 Å
Mg ×2 at 0.2500 0.7500 0.9036
Mn ×4 at 0.7500 0.5979 0.4480
O ×2 at 0.2500 0.2500 0.4070
O ×4 at 0.2500 0.5761 0.5559
O ×4 at 0.7500 0.8671 0.0692
Volume 87.2 Å³ per formula unit, formation energy -349 kcal/mol

### SrPt4P6
Space group C2/c (No. 15), 44 atoms in the conventional cell
Cell: a = 8.222 Å, b = 7.982 Å, c = 11.402 Å, β = 90.72 °
Sr ×4 at 0.0000 0.6039 0.7500
P ×8 at 0.3894 0.4794 0.3054
P ×8 at 0.7497 0.3661 0.9473
P ×8 at 0.8639 0.7464 0.0510
Pt ×8 at 0.7885 0.2937 0.7499
Pt ×4 at 0.0000 0.5000 0.5000
Pt ×4 at 0.5000 0.5000 0.5000
Volume 187.1 Å³ per formula unit, formation energy -209 kcal/mol